## Crystal structures of UO3 (computed, ±0.6 kcal/mol)

1) Pm, 67.5 Å³ per formula unit, relative energy 34.6 kcal/mol; a = 4.160 Å, b = 4.138 Å, c = 19.721 Å, β = 95.9 °
   U: 6 to 8 O at 1.88–2.66 Å
   O: 2 to 3 U at 1.88–2.66 Å, 0 to 1 O at 1.49 Å
2) I4_1/amd, 59.3 Å³ per formula unit, relative energy 1.5 kcal/mol; a = 6.901 Å, c = 19.917 Å
   U: 6 to 8 O at 1.79–3.05 Å
   O: 2 to 3 U at 1.79–3.05 Å
3) P2_1, 60.5 Å³ per formula unit, relative energy 6.3 kcal/mol; a = 4.076 Å, b = 14.147 Å, c = 10.517 Å, β = 93.9 °
   U: 6 to 8 O at 1.76–3.08 Å
   O: 1 to 4 U at 1.76–3.08 Å
4) P-3m1, 50.4 Å³ per formula unit, relative energy 8.2 kcal/mol; a = 3.766 Å, c = 4.101 Å
   U: 8 O at 2.05–2.23 Å
   O: 2 to 3 U at 2.05–2.23 Å
5) Pm-3m, 70.0 Å³ per formula unit, relative energy 5.0 kcal/mol; a = 4.121 Å
   U: 6 O at 2.06 Å
   O: 2 U at 2.06 Å
6) P2_12_12_1, 53.1 Å³ per formula unit, relative energy 0.0 kcal/mol; a = 5.221 Å, b = 5.456 Å, c = 7.459 Å
   U: 7 O at 1.83–2.55 Å
   O: 2 to 3 U at 1.83–2.55 Å

* * *

## Mixtures of solids and their lowest-energy products at 0 K

UO3 + SiO2: no products of lower energy found
2 BiCl3 + 3 Ni → 2 Bi + 3 NiCl2   -1.67 ± 0.2 eV

* * *

## Crystal structures of UO11 (±8 kJ/mol)

a) P1, 201.7 Å³ per formula unit, energy above the lowest 0.0 kJ/mol; a = 3.467 Å, b = 7.676 Å, c = 7.920 Å, α = 77.6 °, β = 80.5 °, γ = 81.7 °
   U: 7 O at 1.86–2.41 Å
   O: 0 to 2 U at 1.86–2.41 Å, 0 to 1 O at 1.20–1.31 Å
b) P1, 191.1 Å³ per formula unit, energy above the lowest 84.5 kJ/mol; a = 3.981 Å, b = 6.103 Å, c = 8.424 Å, α = 74.3 °, β = 83.8 °, γ = 76.1 °
   U: 11 O at 1.86–3.23 Å
   O: 0 to 1 O at 1.21–1.39 Å, 0 to 2 U at 1.86–3.23 Å

* * *

## Mixtures of solids and their lowest-energy products at 0 K

6 UO3 + Os -> OsO2 + 2 U3O8   -23 ± 11 kcal/mol
NdF3 + EuF2: no products of lower energy found